## Relaxed crystal structures (computed, ±0.7 kcal/mol per atom)

LiMnPO4
Space group P6_5 (No. 170), 168 atoms in the conventional cell
Cell: a = 9.777 Å, c = 21.571 Å
Li ×6 at 0.8191 0.6437 0.8359; neighbours 4 O at 1.87–2.11 Å
Li ×6 at 0.8460 0.6920 0.1732; neighbours 4 O at 1.86–2.04 Å
Li ×6 at 0.8231 0.6453 0.5390; neighbours 4 O at 1.92–2.03 Å
Li ×6 at 0.6553 0.3283 0.9920; neighbours 4 O at 1.87–1.99 Å
Mn ×6 at 0.9896 0.9577 0.5988; neighbours 5 O at 2.16–2.41 Å
Mn ×6 at 0.5049 0.4932 0.0714; neighbours 6 O at 2.05–2.54 Å
Mn ×6 at 0.5314 0.5003 0.4147; neighbours 5 O at 2.04–2.43 Å
Mn ×6 at 0.4842 0.4680 0.7551; neighbours 5 O at 2.07–2.20 Å
P ×6 at 0.8275 0.6453 0.9765; neighbours 4 O at 1.52–1.55 Å
P ×6 at 0.8088 0.6583 0.6794; neighbours 4 O at 1.53–1.55 Å
P ×6 at 0.8714 0.6906 0.3144; neighbours 4 O at 1.52–1.55 Å
P ×6 at 0.6645 0.3659 0.1776; neighbours 4 O at 1.53–1.55 Å
O ×6 at 0.6607 0.6266 0.9742; neighbours 1 P at 1.55 Å, 2 Mn at 2.09–2.53 Å, 1 Li at 2.11 Å
O ×6 at 0.9491 0.8199 0.9889; neighbours 1 P at 1.54 Å, 1 Li at 1.93 Å, 1 Mn at 2.16 Å
O ×6 at 0.7075 0.6705 0.7316; neighbours 1 P at 1.54 Å, 1 Li at 1.95 Å, 1 Mn at 2.15 Å
O ×6 at 0.9704 0.8136 0.6810; neighbours 1 P at 1.55 Å, 1 Li at 1.99 Å, 2 Mn at 2.21–2.41 Å
O ×6 at 0.9928 0.8484 0.3458; neighbours 1 P at 1.55 Å, 1 Li at 2.03 Å, 2 Mn at 2.23–2.36 Å
O ×6 at 0.7213 0.6944 0.2997; neighbours 1 P at 1.52 Å, 1 Li at 1.86 Å, 1 Mn at 2.07 Å
O ×6 at 0.7276 0.6434 0.6172; neighbours 1 P at 1.53 Å, 1 Li at 1.92 Å, 1 Mn at 2.21 Å
O ×6 at 0.8641 0.5959 0.9145; neighbours 1 P at 1.52 Å, 1 Li at 1.87 Å, 1 Mn at 2.05 Å
O ×6 at 0.9455 0.6835 0.2527; neighbours 1 P at 1.53 Å, 1 Li at 1.99 Å, 1 Mn at 2.04 Å
O ×6 at 0.6092 0.4420 0.8352; neighbours 1 P at 1.55 Å, 1 Li at 2.01 Å, 2 Mn at 2.20–2.43 Å
O ×6 at 0.6525 0.4936 0.1406; neighbours 1 P at 1.53 Å, 1 Li at 2.04 Å, 1 Mn at 2.08 Å
O ×6 at 0.8269 0.5322 0.0259; neighbours 1 P at 1.53 Å, 1 Li at 1.99 Å, 1 Mn at 2.11 Å
O ×6 at 0.6598 0.4629 0.4915; neighbours 1 P at 1.55 Å, 1 Li at 1.98 Å, 2 Mn at 2.22–2.54 Å
O ×6 at 0.8322 0.5172 0.6911; neighbours 1 P at 1.53 Å, 1 Li at 1.87 Å, 1 Mn at 2.04 Å
O ×6 at 0.8376 0.5481 0.3549; neighbours 1 P at 1.53 Å, 1 Li at 1.94 Å, 1 Mn at 2.09 Å
O ×6 at 0.6315 0.3892 0.2449; neighbours 1 P at 1.53 Å, 1 Li at 1.88 Å, 1 Mn at 2.20 Å
Volume 74.4 Å³ per formula unit, formation energy -410 kcal/mol

Li2MnP4O12
Space group P4/nbm (No. 125), 38 atoms in the conventional cell, origin choice 2
Cell: a = 9.257 Å, c = 4.568 Å
Li ×4 at 0.5000 0.5000 0.5000; neighbours 6 O at 2.06–2.40 Å
Mn ×2 at 0.7500 0.7500 0.5000; neighbours 8 O at 2.31 Å
P ×8 at 0.7500 0.4718 0.0000; neighbours 4 O at 1.48–1.61 Å
O ×16 at 0.5484 0.8234 0.7567; neighbours 1 P at 1.48 Å, 1 Li at 2.06 Å, 1 Mn at 2.31 Å
O ×8 at 0.1371 0.6371 0.1523; neighbours 2 P at 1.61 Å, 1 Li at 2.40 Å
Volume 195.7 Å³ per formula unit, formation energy -1101 kcal/mol

LiMnPO4
Space group I-4 (No. 82), 14 atoms in the conventional cell
Cell: a = 4.840 Å, c = 7.394 Å
Li ×2 at 0.0000 0.5000 0.2500; neighbours 4 O at 1.98 Å
Mn ×2 at 0.5000 0.0000 0.2500; neighbours 4 O at 2.06 Å
P ×2 at 0.0000 0.0000 0.5000; neighbours 4 O at 1.54 Å
O ×8 at 0.8083 0.8223 0.6182; neighbours 1 P at 1.54 Å, 1 Li at 1.98 Å, 1 Mn at 2.06 Å
Volume 86.6 Å³ per formula unit, formation energy -411 kcal/mol

LiMnPO4
Space group Cmce (No. 64), 56 atoms in the conventional cell
Cell: a = 7.304 Å, b = 13.609 Å, c = 6.427 Å
Li ×8 at 0.6763 0.0000 0.5000; neighbours 4 O at 1.95 Å
Mn ×8 at 0.7500 0.7043 0.2500; neighbours 4 O at 2.04–2.07 Å
P ×8 at 0.0000 0.6207 0.8699; neighbours 4 O at 1.51–1.57 Å
O ×8 at 0.5000 0.5388 0.7876; neighbours 1 P at 1.51 Å, 2 Li at 1.95 Å
O ×8 at 0.0000 0.7752 0.2644; neighbours 1 P at 1.57 Å, 2 Mn at 2.07 Å
O ×16 at 0.6751 0.6186 0.4958; neighbours 1 P at 1.54 Å, 1 Li at 1.95 Å, 1 Mn at 2.04 Å
Volume 79.9 Å³ per formula unit, formation energy -409 kcal/mol